## Relaxed crystal structures (calculated, ±0.03 eV per atom)

Tl4Sn5S12
Space group P-1 (No. 2), 42 atoms in the conventional cell
Cell: a = 7.326 Å, b = 9.528 Å, c = 16.953 Å, α = 104.88 °, β = 90.31 °, γ = 112.08 °
Tl ×2 at 0.3132 0.7646 0.7040; neighbours 5 S at 3.07–3.35 Å
Tl ×2 at 0.1069 0.4734 0.8526; neighbours 7 S at 2.97–3.62 Å
Tl ×2 at 0.4126 0.1403 0.6125; neighbours 4 S at 3.04–3.44 Å
Tl ×2 at 0.6234 0.5174 0.8534; neighbours 9 S at 3.13–3.51 Å
Sn ×2 at 0.6852 0.5733 0.5824; neighbours 6 S at 2.45–3.04 Å
Sn ×2 at 0.0149 0.3189 0.5956; neighbours 4 S at 2.36–2.42 Å
Sn ×2 at 0.8845 0.0309 0.7289; neighbours 4 S at 2.39 Å
Sn ×2 at 0.6883 0.1292 0.9462; neighbours 6 S at 2.50–2.60 Å
Sn ×2 at 0.1856 0.1206 0.9410; neighbours 6 S at 2.52–2.60 Å
S ×2 at 0.4740 0.6811 0.5228; neighbours 2 Sn at 2.46–2.49 Å, 2 Tl at 3.13–3.31 Å
S ×2 at 0.0188 0.7075 0.5478; neighbours 2 Sn at 2.38–2.45 Å, 1 Tl at 3.21 Å
S ×2 at 0.7315 0.7580 0.7229; neighbours 2 Sn at 2.39–2.50 Å, 2 Tl at 3.10–3.47 Å
S ×2 at 0.3311 0.4382 0.6719; neighbours 2 Sn at 2.36–3.04 Å, 4 Tl at 3.04–3.49 Å
S ×2 at 0.8753 0.0409 0.5889; neighbours 2 Sn at 2.40–2.42 Å
S ×2 at 0.8071 0.4335 0.6716; neighbours 2 Sn at 2.39–2.60 Å, 3 Tl at 3.10–3.62 Å
S ×2 at 0.2152 0.1540 0.7964; neighbours 2 Sn at 2.39–2.55 Å, 3 Tl at 3.34–3.51 Å
S ×2 at 0.3348 0.9102 0.9072; neighbours 3 Sn at 2.57–2.60 Å, 1 Tl at 3.35 Å
S ×2 at 0.6899 0.1646 0.8010; neighbours 2 Sn at 2.39–2.57 Å, 2 Tl at 3.26–3.47 Å
S ×2 at 0.9590 0.6736 0.0098; neighbours 2 Sn at 2.52 Å, 3 Tl at 2.97–3.30 Å
S ×2 at 0.4669 0.6732 0.0162; neighbours 2 Sn at 2.50–2.52 Å, 3 Tl at 3.13–3.42 Å
S ×2 at 0.1718 0.0847 0.0880; neighbours 3 Sn at 2.55–2.60 Å, 1 Tl at 3.37 Å
Volume 526.4 Å³ per formula unit, formation energy −9.83 eV per formula unit

Tl4SnS3
Space group P2_1/c (No. 14), 32 atoms in the conventional cell
Cell: a = 8.130 Å, b = 8.119 Å, c = 13.029 Å, β = 90.49 °
Tl ×4 at 0.8834 0.5937 0.4020; neighbours 4 S at 2.86–3.55 Å
Tl ×4 at 0.6092 0.9209 0.3980; neighbours 4 S at 2.88–3.11 Å
Tl ×4 at 0.9040 0.5974 0.1076; neighbours 4 S at 2.86–3.45 Å
Tl ×4 at 0.4250 0.3772 0.4055; neighbours 4 S at 2.95–3.22 Å
Sn ×4 at 0.2541 0.7362 0.2706; neighbours 3 S at 2.55–2.64 Å
S ×4 at 0.8878 0.9472 0.2414; neighbours 1 Sn at 2.62 Å, 6 Tl at 2.86–3.55 Å
S ×4 at 0.4448 0.1162 0.2433; neighbours 1 Sn at 2.64 Å, 6 Tl at 2.88–3.45 Å
S ×4 at 0.2310 0.7369 0.5764; neighbours 1 Sn at 2.55 Å, 4 Tl at 2.86–3.08 Å
Volume 215.0 Å³ per formula unit, formation energy −2.70 eV per formula unit